Crystal structures of CsNO3 (calculated, ±0.8 kcal/mol)

A) Pa-3, 87.9 Å³ per formula unit, relative energy 3.0 kcal/mol; a = 8.892 Å
   Cs: 12 O at 3.09–3.40 Å
   N: 3 O at 1.25 Å
   O: 1 N at 1.25 Å, 4 Cs at 3.09–3.40 Å
B) P3_1, 84.3 Å³ per formula unit, relative energy 0.0 kcal/mol; a = 10.732 Å, c = 7.609 Å
   Cs: 12 O at 3.08–3.68 Å
   N: 3 O at 1.24–1.26 Å
   O: 1 N at 1.24–1.26 Å, 4 Cs at 3.08–3.68 Å
C) Pmmn, 83.9 Å³ per formula unit, relative energy 0.5 kcal/mol; a = 5.493 Å, b = 6.088 Å, c = 5.020 Å
   Cs: 12 O at 3.11–3.29 Å
   N: 3 O at 1.25 Å
   O: 1 N at 1.25 Å, 4 Cs at 3.11–3.29 Å